# Crystal structures (computed, ±0.05 eV per atom)

### Li3B
Space group Fm-3m (No. 225), 16 atoms in the conventional cell
Cell: a = 5.666 Å
Li ×8 at 0.2500 0.7500 0.7500; neighbours 10 Li at 2.45–2.83 Å, 4 B at 2.45 Å
Li ×4 at 0.0000 0.0000 0.0000; neighbours 8 Li at 2.45 Å
B ×4 at 0.5000 0.0000 0.0000; neighbours 8 Li at 2.45 Å
Volume 45.5 Å³ per formula unit, formation energy 1.49 eV per formula unit
Same arrangement of atoms: Mg3Ga, Rb3P, Rb3Pm, Rb3Sr

---

### Li5B4
Space group P-1 (No. 2), 9 atoms in the conventional cell
Cell: a = 4.396 Å, b = 4.623 Å, c = 5.646 Å, α = 87.94 °, β = 67.21 °, γ = 73.14 °
Li ×2 at 0.9406 0.7138 0.6640; neighbours 4 B at 2.41–2.56 Å, 8 Li at 2.48–3.17 Å
Li ×1 at 0.5000 0.0000 0.5000; neighbours 4 B at 2.17–2.29 Å, 6 Li at 2.48–2.95 Å
Li ×2 at 0.5734 0.6226 0.1410; neighbours 6 B at 2.29–2.53 Å, 7 Li at 2.36–3.17 Å
B ×2 at 0.7908 0.0824 0.0816; neighbours 3 B at 1.65–1.67 Å, 5 Li at 2.29–2.53 Å
B ×2 at 0.0048 0.7923 0.1979; neighbours 2 B at 1.66 Å, 7 Li at 2.17–2.56 Å
Volume 100.9 Å³ per formula unit, formation energy 0.49 eV per formula unit

---

### LiB
Space group Fd-3m (No. 227), 16 atoms in the conventional cell, origin choice 2
Cell: a = 4.820 Å
Li ×8 at 0.8750 0.3750 0.8750; neighbours 10 B at 2.09–2.41 Å, 4 Li at 2.09 Å
B ×8 at 0.1250 0.6250 0.6250; neighbours 10 Li at 2.09–2.41 Å
Volume 14.0 Å³ per formula unit, formation energy 0.37 eV per formula unit

---

### Li2B
Space group P6/mmm (No. 191), 3 atoms in the conventional cell
Cell: a = 3.883 Å, c = 2.052 Å
Li ×2 at 0.6667 0.3333 0.0000; neighbours 11 Li at 2.05–3.04 Å, 6 B at 2.47 Å
B ×1 at 0.0000 0.0000 0.5000; neighbours 12 Li at 2.47 Å
Volume 26.8 Å³ per formula unit, formation energy 1.14 eV per formula unit